# Relaxed crystal structures (calculated, ±0.05 eV per atom)

Er4CoSn8
Space group Pmm2 (No. 25), 13 atoms in the conventional cell
Cell: a = 4.327 Å, b = 4.356 Å, c = 16.321 Å
Er ×1 at 0.0000 0.0000 0.0942; neighbours 10 Sn at 3.13–3.43 Å, 1 Co at 3.46 Å, 6 Er at 3.84–4.36 Å
Er ×1 at 0.0000 0.5000 0.6043; neighbours 10 Sn at 3.11–3.26 Å, 6 Er at 4.09–4.36 Å
Er ×1 at 0.5000 0.5000 0.3915; neighbours 10 Sn at 3.24–3.69 Å, 4 Co at 3.37 Å, 6 Er at 4.09–4.36 Å
Er ×1 at 0.5000 0.0000 0.8996; neighbours 10 Sn at 3.11–3.38 Å, 6 Er at 3.84–4.36 Å
Co ×1 at 0.0000 0.0000 0.3065; neighbours 5 Sn at 2.43–2.48 Å, 5 Er at 3.37–3.46 Å
Sn ×1 at 0.0000 0.5000 0.2333; neighbours 2 Co at 2.48 Å, 4 Sn at 3.07 Å, 4 Er at 3.15–3.37 Å
Sn ×1 at 0.0000 0.0000 0.7505; neighbours 4 Sn at 3.07 Å, 4 Er at 3.23–3.26 Å
Sn ×1 at 0.5000 0.0000 0.2330; neighbours 2 Co at 2.47 Å, 4 Sn at 3.07 Å, 4 Er at 3.13–3.38 Å
Sn ×1 at 0.5000 0.5000 0.7540; neighbours 4 Sn at 3.07 Å, 4 Er at 3.22–3.26 Å
Sn ×1 at 0.0000 0.0000 0.4553; neighbours 1 Co at 2.43 Å, 2 Sn at 2.90 Å, 6 Er at 3.24–3.26 Å
Sn ×1 at 0.0000 0.5000 0.9319; neighbours 2 Sn at 2.98 Å, 6 Er at 3.11–3.43 Å
Sn ×1 at 0.5000 0.5000 0.0578; neighbours 2 Sn at 2.98 Å, 6 Er at 3.13–3.38 Å
Sn ×1 at 0.5000 0.0000 0.5740; neighbours 2 Sn at 2.90 Å, 6 Er at 3.11–3.69 Å
Volume 307.6 Å³ per formula unit, formation energy -8.27 eV per formula unit

---

ErCoSn
Space group Pnma (No. 62), 12 atoms in the conventional cell
Cell: a = 7.147 Å, b = 4.487 Å, c = 7.339 Å
Er ×4 at 0.4831 0.2500 0.2030; neighbours 6 Co at 2.89–3.58 Å, 6 Sn at 3.07–3.26 Å, 6 Er at 3.64–4.49 Å
Co ×4 at 0.8454 0.7500 0.0603; neighbours 4 Sn at 2.58–2.64 Å, 6 Er at 2.89–3.58 Å, 2 Co at 3.27 Å
Sn ×4 at 0.7081 0.7500 0.3939; neighbours 4 Co at 2.58–2.64 Å, 6 Er at 3.07–3.26 Å
Volume 58.8 Å³ per formula unit, formation energy -1.85 eV per formula unit

---

Er7Co6Sn23
Space group P3m1 (No. 156), 36 atoms in the conventional cell
Cell: a = 9.389 Å, c = 12.073 Å
Er ×1 at 0.6667 0.3333 0.6515; neighbours 3 Co at 2.86 Å, 9 Sn at 3.45–3.63 Å
Er ×3 at 0.6864 0.8432 0.2575; neighbours 2 Co at 2.84 Å, 8 Sn at 3.08–3.30 Å, 2 Er at 4.42 Å
Er ×3 at 0.6478 0.8239 0.7341; neighbours 2 Co at 2.87 Å, 8 Sn at 3.07–3.29 Å, 2 Er at 4.43 Å
Co ×3 at 0.0263 0.5132 0.3304; neighbours 4 Sn at 2.43–2.55 Å, 2 Er at 2.84 Å
Co ×3 at 0.3155 0.1577 0.6600; neighbours 4 Sn at 2.41–2.57 Å, 3 Er at 2.86 Å
Sn ×1 at 0.3333 0.6667 0.5902; neighbours 7 Sn at 2.91–3.33 Å, 3 Er at 3.09 Å
Sn ×1 at 0.0000 0.0000 0.4020; neighbours 7 Sn at 2.91–3.35 Å, 3 Er at 3.09 Å
Sn ×3 at 0.1195 0.5597 0.9200; neighbours 5 Sn at 2.81–3.33 Å, 2 Er at 3.19 Å
Sn ×3 at 0.2166 0.1083 0.0685; neighbours 5 Sn at 2.85–3.33 Å, 2 Er at 3.21 Å
Sn ×3 at 0.9752 0.4876 0.1319; neighbours 1 Co at 2.43 Å, 4 Sn at 2.81–3.33 Å, 2 Er at 3.27 Å
Sn ×3 at 0.3704 0.1852 0.8560; neighbours 1 Co at 2.41 Å, 4 Sn at 2.85–3.33 Å, 3 Er at 3.29–3.45 Å
Sn ×1 at 0.6667 0.3333 0.0087; neighbours 6 Sn at 2.92–3.03 Å
Sn ×6 at 0.9980 0.3341 0.4967; neighbours 2 Co at 2.52–2.55 Å, 5 Sn at 3.10–3.35 Å, 3 Er at 3.28–3.63 Å
Sn ×1 at 0.3333 0.6667 0.3494; neighbours 3 Co at 2.51 Å, 1 Sn at 2.91 Å, 3 Er at 3.08 Å
Sn ×1 at 0.0000 0.0000 0.6427; neighbours 3 Co at 2.57 Å, 1 Sn at 2.91 Å, 3 Er at 3.07 Å
Volume 921.7 Å³ per formula unit, formation energy -5.81 eV per formula unit